# Crystal structures (computed, from a machine-learned potential, ±0.05 eV per atom)

Li2MnP2O7
Space group P2_1/c (No. 14), 48 atoms in the conventional cell
Cell: a = 4.946 Å, b = 12.898 Å, c = 9.367 Å, β = 118.89 °
Li ×4 at 0.8881 0.8562 0.6598; neighbours 4 O at 1.92–2.10 Å
Li ×4 at 0.4675 0.6990 0.6516; neighbours 4 O at 1.91–2.04 Å
Mn ×4 at 0.1354 0.8694 0.3602; neighbours 6 O at 2.13–2.27 Å
P ×4 at 0.7739 0.8103 0.9582; neighbours 4 O at 1.51–1.59 Å
P ×4 at 0.4556 0.9712 0.7230; neighbours 4 O at 1.50–1.61 Å
O ×4 at 0.3255 0.0722 0.7425; neighbours 1 P at 1.50 Å, 1 Li at 1.93 Å, 1 Mn at 2.14 Å
O ×4 at 0.2129 0.8945 0.6086; neighbours 1 P at 1.52 Å, 1 Li at 1.95 Å, 1 Mn at 2.19 Å
O ×4 at 0.7096 0.9844 0.6780; neighbours 1 P at 1.52 Å, 1 Li at 1.92 Å, 1 Mn at 2.13 Å
O ×4 at 0.6080 0.9200 0.9026; neighbours 2 P at 1.59–1.61 Å
O ×4 at 0.5501 0.7379 0.9785; neighbours 1 P at 1.53 Å, 2 Li at 2.02–2.10 Å, 1 Mn at 2.27 Å
O ×4 at 0.8462 0.7739 0.8261; neighbours 1 P at 1.52 Å, 2 Li at 1.98–2.04 Å, 1 Mn at 2.26 Å
O ×4 at 0.0620 0.8247 0.1204; neighbours 1 P at 1.51 Å, 1 Li at 1.91 Å, 1 Mn at 2.17 Å
Volume 130.8 Å³ per formula unit, formation energy -31.21 eV per formula unit

---

Rb2ZnI4
Space group P2_1/m (No. 11), 14 atoms in the conventional cell
Cell: a = 7.583 Å, b = 8.037 Å, c = 10.183 Å, β = 109.63 °
Rb ×2 at 0.8023 0.7500 0.4608; neighbours 9 I at 3.58–4.22 Å
Rb ×2 at 0.7082 0.7500 0.9150; neighbours 8 I at 3.64–4.13 Å
Zn ×2 at 0.1992 0.7500 0.2852; neighbours 4 I at 2.60–2.63 Å
I ×2 at 0.3722 0.7500 0.5560; neighbours 1 Zn at 2.63 Å, 5 Rb at 3.69–4.22 Å
I ×2 at 0.4197 0.7500 0.1377; neighbours 1 Zn at 2.60 Å, 4 Rb at 3.58–4.13 Å
I ×4 at 0.9761 0.0063 0.2222; neighbours 1 Zn at 2.61 Å, 4 Rb at 3.67–3.75 Å
Volume 292.3 Å³ per formula unit, formation energy -9.34 eV per formula unit

---

Zn3H42Sb2N14S8
Space group P-1 (No. 2), 69 atoms in the conventional cell
Cell: a = 7.625 Å, b = 8.131 Å, c = 12.891 Å, α = 82.30 °, β = 86.96 °, γ = 74.82 °
Zn ×2 at 0.8625 0.2748 0.0421; neighbours 3 N at 2.01–2.04 Å, 1 S at 2.31 Å
Zn ×1 at 0.5000 0.0000 0.5000; neighbours 6 N at 2.18–2.21 Å
Sb ×2 at 0.7765 0.3241 0.7636; neighbours 4 S at 2.30–2.37 Å
H ×2 at 0.9582 0.2552 0.2306; neighbours 1 N at 1.03 Å
H ×2 at 0.1072 0.0984 0.1760; neighbours 1 N at 1.02 Å
H ×2 at 0.1250 0.2942 0.1575; neighbours 1 N at 1.02 Å
H ×2 at 0.6354 0.1174 0.9946; neighbours 1 N at 1.03 Å
H ×2 at 0.7441 0.0063 0.0991; neighbours 1 N at 1.02 Å
H ×2 at 0.5737 0.1763 0.1118; neighbours 1 N at 1.02 Å
H ×2 at 0.6607 0.5720 0.9749; neighbours 1 N at 1.02 Å
H ×2 at 0.5922 0.5189 0.0963; neighbours 1 N at 1.02 Å
H ×2 at 0.7718 0.5941 0.0764; neighbours 1 N at 1.02 Å
H ×2 at 0.8551 0.8501 0.5426; neighbours 1 N at 1.02 Å
H ×2 at 0.7393 0.8377 0.6522; neighbours 1 N at 1.02 Å
H ×2 at 0.7957 0.0164 0.6074; neighbours 1 N at 1.02 Å
H ×2 at 0.7895 0.9398 0.3563; neighbours 1 N at 1.02 Å
H ×2 at 0.6613 0.1349 0.3227; neighbours 1 N at 1.02 Å
H ×2 at 0.5951 0.9672 0.2994; neighbours 1 N at 1.02 Å
H ×2 at 0.4396 0.3441 0.4391; neighbours 1 N at 1.02 Å
H ×2 at 0.3731 0.3223 0.5610; neighbours 1 N at 1.02 Å
H ×2 at 0.5894 0.2959 0.5334; neighbours 1 N at 1.02 Å
H ×2 at 0.8049 0.3822 0.4074; neighbours 1 N at 1.02 Å
H ×2 at 0.6777 0.4535 0.3034; neighbours 1 N at 1.02 Å
H ×2 at 0.8642 0.5141 0.3151; neighbours 1 N at 1.02 Å
S ×2 at 0.0182 0.2533 0.8838; neighbours 1 Zn at 2.31 Å, 1 Sb at 2.37 Å
S ×2 at 0.5917 0.1420 0.8124; neighbours 1 Sb at 2.31 Å
S ×2 at 0.6165 0.6064 0.7777; neighbours 1 Sb at 2.33 Å
S ×2 at 0.9093 0.2979 0.6003; neighbours 1 Sb at 2.30 Å
N ×2 at 0.0318 0.2229 0.1636; neighbours 3 H at 1.02 Å, 1 Zn at 2.01 Å
N ×2 at 0.6825 0.1275 0.0659; neighbours 3 H at 1.02 Å, 1 Zn at 2.03 Å
N ×2 at 0.7033 0.5176 0.0483; neighbours 3 H at 1.02 Å, 1 Zn at 2.04 Å
N ×2 at 0.7527 0.9174 0.5861; neighbours 3 H at 1.02 Å, 1 Zn at 2.18 Å
N ×2 at 0.6587 0.0133 0.3523; neighbours 3 H at 1.02 Å, 1 Zn at 2.21 Å
N ×2 at 0.4731 0.2734 0.5099; neighbours 3 H at 1.02 Å, 1 Zn at 2.20 Å
N ×2 at 0.8081 0.4124 0.3283; neighbours 3 H at 1.02 Å
Volume 764.2 Å³ per formula unit, formation energy -26.74 eV per formula unit